Relaxed crystal structure (calculated, from a machine-learned potential, ±0.03 eV/atom)

### MgFe8O8F8
Space group Pm (No. 6), 25 atoms in the conventional cell
Cell: a = 9.508 Å, b = 3.071 Å, c = 9.609 Å, β = 95.17 °
Mg ×1 at 0.4700 0.5000 0.7354; neighbours 5 F at 1.92–2.12 Å, 1 O at 2.05 Å
Fe ×1 at 0.0072 0.5000 0.0082; neighbours 3 O at 1.88–1.91 Å, 3 F at 2.10–2.12 Å
Fe ×1 at 0.0228 0.5000 0.4824; neighbours 6 O at 1.93–2.15 Å
Fe ×1 at 0.2243 0.0000 0.2576; neighbours 3 O at 1.85–1.91 Å, 3 F at 2.10–2.16 Å
Fe ×1 at 0.1212 0.0000 0.7321; neighbours 4 O at 1.84–1.97 Å
Fe ×1 at 0.5494 0.5000 0.4580; neighbours 3 O at 1.87–1.92 Å, 3 F at 1.99–2.47 Å
Fe ×1 at 0.4798 0.5000 0.0312; neighbours 6 F at 1.93–2.34 Å
Fe ×1 at 0.7734 0.0000 0.2652; neighbours 3 O at 1.88–1.92 Å, 3 F at 2.04–2.17 Å
Fe ×1 at 0.7752 0.0000 0.7088; neighbours 3 O at 1.92–2.00 Å, 2 F at 2.12 Å
O ×1 at 0.1082 0.0000 0.4016; neighbours 3 Fe at 1.85–1.93 Å
O ×1 at 0.0705 0.0000 0.9131; neighbours 3 Fe at 1.85–1.91 Å
O ×1 at 0.1484 0.5000 0.1586; neighbours 3 Fe at 1.88–1.91 Å
O ×1 at 0.1768 0.5000 0.6473; neighbours 3 Fe at 1.84–2.06 Å
O ×1 at 0.6118 0.0000 0.3716; neighbours 3 Fe at 1.87–1.92 Å
O ×1 at 0.6539 0.5000 0.6386; neighbours 3 Fe at 1.92–2.00 Å, 1 Mg at 2.05 Å
O ×1 at 0.8585 0.5000 0.3475; neighbours 3 Fe at 1.88–1.94 Å
O ×1 at 0.9423 0.0000 0.6110; neighbours 4 Fe at 1.92–2.15 Å
F ×1 at 0.3555 0.5000 0.3602; neighbours 3 Fe at 1.99–2.16 Å
F ×1 at 0.3376 0.5000 0.8751; neighbours 1 Mg at 1.92 Å, 1 Fe at 1.93 Å
F ×1 at 0.3956 0.0000 0.1347; neighbours 3 Fe at 2.03–2.10 Å
F ×1 at 0.4276 0.0000 0.6079; neighbours 2 Mg at 1.98 Å, 2 Fe at 2.47 Å
F ×1 at 0.5545 0.0000 0.8701; neighbours 2 Mg at 2.12 Å, 2 Fe at 2.34 Å
F ×1 at 0.6640 0.5000 0.1371; neighbours 3 Fe at 1.94–2.17 Å
F ×1 at 0.8361 0.5000 0.8546; neighbours 3 Fe at 2.10–2.12 Å
F ×1 at 0.8939 0.0000 0.1006; neighbours 3 Fe at 2.04–2.12 Å
Volume 279.4 Å³ per formula unit, formation energy -2.132 eV/atom